## Crystal structures (computed, ±0.04 eV per atom)

SbN2Br6
Space group Fm-3m (No. 225), 36 atoms in the conventional cell
Cell: a = 10.179 Å
Sb ×4; neighbours 6 Br at 2.54 Å
Br ×24; neighbours 1 Sb at 2.54 Å
N ×8
Volume 263.7 Å³ per formula unit, formation energy 8.59 eV per formula unit
Same arrangement of atoms: SeBr6O2, PdN2Br6, IrN2Cl6, MnN2Cl6

N2SeBr6
Space group Fm-3m (No. 225), 36 atoms in the conventional cell
Cell: a = 9.883 Å
Se ×4; neighbours 6 Br at 2.49 Å
Br ×24; neighbours 1 Se at 2.49 Å
N ×8
Volume 241.3 Å³ per formula unit, formation energy 11.68 eV per formula unit
Same arrangement of atoms: ReN2Cl6, MnN2Cl6, SeBr6O2, OsN2Cl6

TaN2Br5
Space group P1 (No. 1), 32 atoms in the conventional cell
Cell: a = 8.358 Å, b = 8.663 Å, c = 12.902 Å, α = 90.44 °, β = 95.58 °, γ = 92.33 °
Ta ×1; neighbours 2 N at 1.86–1.97 Å, 6 Br at 2.44–3.55 Å
Ta ×1; neighbours 1 N at 1.81 Å, 4 Br at 2.45–2.72 Å
Ta ×1; neighbours 1 N at 1.88 Å, 5 Br at 2.38–2.95 Å
Ta ×1; neighbours 2 N at 1.79–1.95 Å, 5 Br at 2.45–3.53 Å
Br ×1; neighbours 1 N at 1.86 Å, 1 Ta at 3.40 Å
Br ×1; neighbours 1 Ta at 2.53 Å
Br ×1; neighbours 1 N at 1.83 Å
Br ×1; neighbours 1 Ta at 2.46 Å
Br ×1; neighbours 1 N at 1.92 Å, 1 Ta at 2.85 Å
Br ×1; neighbours 1 Ta at 2.44 Å
Br ×1; neighbours 1 Ta at 2.45 Å
Br ×1; neighbours 1 N at 1.83 Å
Br ×1; neighbours 1 Ta at 2.41 Å
Br ×1; neighbours 1 N at 1.91 Å, 1 Ta at 2.79 Å
Br ×1; neighbours 1 Ta at 2.45 Å
Br ×1; neighbours 1 N at 1.91 Å, 1 Ta at 2.81 Å
Br ×1; neighbours 1 Ta at 2.38 Å
Br ×1; neighbours 1 N at 1.91 Å, 1 Ta at 2.95 Å
Br ×1; neighbours 2 N at 2.09–2.20 Å, 2 Ta at 2.77–3.55 Å
Br ×1; neighbours 2 Ta at 2.72–2.75 Å
Br ×1; neighbours 1 N at 1.79 Å, 2 Ta at 2.97–3.53 Å
Br ×1; neighbours 1 Ta at 2.48 Å
Br ×1; neighbours 1 Ta at 2.48 Å
Br ×1; neighbours 1 N at 1.78 Å
N ×1; neighbours 1 Ta at 1.79 Å, 1 Br at 1.79 Å
N ×1; neighbours 1 Br at 1.78 Å
N ×1; neighbours 2 Br at 1.86–2.09 Å, 1 Ta at 1.97 Å
N ×1; neighbours 2 Br at 1.83–1.91 Å
N ×1; neighbours 3 Br at 1.91–2.20 Å
N ×1; neighbours 2 Br at 1.83–1.91 Å
N ×1; neighbours 2 Ta at 1.86–1.88 Å
N ×1; neighbours 2 Ta at 1.81–1.95 Å
Volume 232.2 Å³ per formula unit, formation energy 0.39 eV per formula unit

TeN2Br6
Space group Fm-3m (No. 225), 36 atoms in the conventional cell
Cell: a = 10.398 Å
Te ×4; neighbours 6 Br at 2.51 Å
Br ×24; neighbours 1 Te at 2.51 Å
N ×8
Volume 281.0 Å³ per formula unit, formation energy 9.25 eV per formula unit
Same arrangement of atoms: PtCl6O2, ReN2Br6, IrN2Br6

TeN2Br6
Space group Fm-3m (No. 225), 36 atoms in the conventional cell
Cell: a = 10.388 Å
Te ×4; neighbours 6 Br at 2.52 Å
Br ×24; neighbours 1 Te at 2.52 Å
N ×8
Volume 280.2 Å³ per formula unit, formation energy 9.25 eV per formula unit
Same arrangement of atoms: PdN2Br6, N2SeCl6, PdN2Cl6, PtN2I6

ThNBr
Space group P4/nmm (No. 129), 6 atoms in the conventional cell
Cell: a = 4.091 Å, c = 7.438 Å
Th ×2; neighbours 4 N at 2.34 Å, 6 Br at 3.31–3.90 Å
Br ×2; neighbours 6 Th at 3.31–3.90 Å
N ×2; neighbours 4 Th at 2.34 Å
Volume 62.2 Å³ per formula unit, formation energy −6.39 eV per formula unit
Same arrangement of atoms: PrBrO, UNCl

VN3Br5
Space group P2 (No. 3), 36 atoms in the conventional cell
Cell: a = 10.815 Å, b = 5.561 Å, c = 17.388 Å, β = 105.72 °
V ×2; neighbours 1 N at 1.56 Å, 5 Br at 2.35–2.93 Å
V ×2; neighbours 1 N at 1.56 Å, 5 Br at 2.35–2.92 Å
Br ×2; neighbours 1 N at 1.82 Å, 1 V at 2.63 Å
Br ×2; neighbours 1 Br at 2.35 Å, 1 V at 2.62 Å
Br ×2; neighbours 1 N at 1.82 Å, 1 V at 2.63 Å
Br ×2; neighbours 1 Br at 2.35 Å, 1 V at 2.63 Å
Br ×2; neighbours 1 V at 2.35 Å
Br ×2; neighbours 1 V at 2.35 Å
Br ×2; neighbours 2 Br at 2.78–2.79 Å, 1 V at 2.93 Å
Br ×2; neighbours 2 Br at 2.78–2.79 Å, 1 V at 2.92 Å
Br ×2; neighbours 1 V at 2.55 Å, 2 Br at 2.78–2.79 Å
Br ×2; neighbours 1 V at 2.55 Å, 2 Br at 2.78–2.79 Å
N ×2; neighbours 1 Br at 1.82 Å
N ×1; neighbours 1 N at 1.10 Å
N ×1; neighbours 1 N at 1.10 Å
N ×2; neighbours 1 Br at 1.82 Å
N ×1; neighbours 1 N at 1.10 Å
N ×1; neighbours 1 N at 1.10 Å
N ×2; neighbours 1 V at 1.56 Å
N ×2; neighbours 1 V at 1.56 Å
Volume 251.7 Å³ per formula unit, formation energy 3.21 eV per formula unit

Zn2NBr
Space group Pna2_1 (No. 33), 16 atoms in the conventional cell
Cell: a = 6.203 Å, b = 7.565 Å, c = 6.049 Å
Zn ×4; neighbours 2 N at 1.92 Å, 2 Br at 2.66–2.81 Å
Zn ×4; neighbours 2 N at 1.89 Å, 2 Br at 2.83–2.92 Å
Br ×4; neighbours 4 Zn at 2.66–2.92 Å
N ×4; neighbours 4 Zn at 1.89–1.93 Å
Volume 71.0 Å³ per formula unit, formation energy −2.14 eV per formula unit

## Polymorphs of FeN5S4Br4 (±9 kJ/mol)

A) P1, 318.0 Å³ per formula unit, relative energy 43.0 kJ/mol; a = 6.546 Å, b = 7.325 Å, c = 13.569 Å, α = 80.6 °, β = 86.2 °, γ = 82.7 °
   Fe: 4 Br at 2.30–2.40 Å
   S: 2 N at 1.56–1.64 Å, 0 to 1 S at 2.40 Å
   Br: 1 Fe at 2.30–2.40 Å
   N: 0 to 2 S at 1.56–1.64 Å
B) Cc, 326.9 Å³ per formula unit, relative energy 0.0 kJ/mol; a = 6.481 Å, b = 17.528 Å, c = 11.513 Å, β = 90.3 °
   Fe: 4 Br at 2.29–2.61 Å
   S: 2 N at 1.62 Å
   Br: 1 Fe at 2.29–2.61 Å, 0 to 1 N at 1.81 Å
   N: 0 to 1 Br at 1.81 Å, 0 to 2 S at 1.62 Å

## M6N3S4Br, M = La, Ce, Pr and Nd, space group Pnma (No. 62) (±0.7 kcal/mol per atom)

- La6N3S4Br: a 11.564 Å, b 4.097 Å, c 27.688 Å, M–N distance 2.20 Å, energy of formation −688 kcal/mol
- Ce6N3S4Br: a 11.426 Å, b 4.022 Å, c 27.311 Å, M–N distance 2.17 Å, energy of formation −694 kcal/mol
- Pr6N3S4Br: a 11.349 Å, b 3.997 Å, c 27.106 Å, M–N distance 2.15 Å, energy of formation −686 kcal/mol
- Nd6N3S4Br: a 11.291 Å, b 3.970 Å, c 26.932 Å, M–N distance 2.15 Å, energy of formation −686 kcal/mol

## Polymorphs of Li6NBr3 (±1.5 kcal/mol)

a) C2/m, 181.2 Å³ per formula unit, relative energy 3.9 kcal/mol; a = 8.265 Å, b = 7.884 Å, c = 6.694 Å, β = 123.8 °
   Li: 1 N at 1.91 Å, 3 Br at 2.53–2.86 Å
   Br: 6 Li at 2.53–2.86 Å
   N: 6 Li at 1.91 Å
b) Fm-3m, 176.0 Å³ per formula unit, relative energy 12.8 kcal/mol; a = 8.895 Å
   Li: 1 N at 1.89 Å, 1 Br at 2.56 Å
   Br: 0 to 6 Li at 2.56 Å
   N: 6 Li at 1.89 Å
c) P2_1/c, 173.2 Å³ per formula unit, relative energy 2.1 kcal/mol; a = 6.169 Å, b = 6.277 Å, c = 10.834 Å, β = 124.4 °
   Li: 1 N at 1.91 Å, 3 Br at 2.59–3.08 Å
   Br: 6 Li at 2.59–3.08 Å
   N: 6 Li at 1.91 Å
d) I4/m, 172.9 Å³ per formula unit, relative energy 4.9 kcal/mol; a = 6.256 Å, c = 8.835 Å
   Li: 1 N at 1.89–1.91 Å, 3 to 5 Br at 2.53–3.14 Å
   Br: 6 to 8 Li at 2.53–3.14 Å
   N: 6 Li at 1.89–1.91 Å
e) Ibca, 181.5 Å³ per formula unit, relative energy 0.0 kcal/mol; a = 11.336 Å, b = 11.427 Å, c = 22.418 Å
   Li: 1 N at 1.91–1.93 Å, 3 Br at 2.50–2.85 Å
   Br: 6 Li at 2.50–2.85 Å
   N: 6 Li at 1.91–1.93 Å

## Polymorphs of PNBr2 (±3 kJ/mol)

1) P4_2/n, 95.5 Å³ per formula unit, relative energy 0.0 kJ/mol; a = 11.152 Å, c = 6.145 Å
   P: 2 N at 1.58 Å, 2 Br at 2.17 Å
   Br: 1 P at 2.17 Å
   N: 2 P at 1.58 Å

2) Pnma, 101.0 Å³ per formula unit, relative energy 5.2 kJ/mol; a = 14.165 Å, b = 13.213 Å, c = 6.479 Å
   P: 2 N at 1.58 Å, 2 Br at 2.16–2.18 Å
   Br: 1 P at 2.16–2.18 Å
   N: 2 P at 1.58 Å

3) P-1, 101.3 Å³ per formula unit, relative energy 1.3 kJ/mol; a = 9.318 Å, b = 10.278 Å, c = 11.870 Å, α = 75.5 °, β = 67.0 °, γ = 86.1 °
   P: 2 N at 1.56 Å, 2 Br at 2.16–2.19 Å
   Br: 1 P at 2.16–2.19 Å
   N: 2 P at 1.56 Å

## ANBr, A = Ti, Zr and Hf, space group Pmmn (No. 59) (±0.03 eV/atom)

compound  a (Å)  b (Å)  c (Å)  A–N distance (Å)  energy of formation (eV/atom)
TiNBr     3.340  3.922  8.233  2.00              -1.443
ZrNBr     3.591  4.106  8.644  2.14              -1.775
HfNBr     3.556  4.112  8.606  2.13              -1.821

## Lowest-energy products of mixtures of solids, 0 K

NaBr + Dy: no products of lower energy found

FeBr2 + HfBr4: no products of lower energy found

NaBr + LaBr3: no products of lower energy found
PdSe + OsSe2: no products of lower energy found
MnF2 + AsF3: no products of lower energy found
HoBr3 + RbBr: no products of lower energy found
NiBr2 + ThBr4: no products of lower energy found
Cr2Te3 + HgTe: no products of lower energy found

NaBr + ZrBr4: no products of lower energy found
2 Ce2O3 + 3 Th → 4 Ce + 3 ThO2   -83 ± 20 kJ/mol

## Reaction energies between solids at 0 K

6 NaBr + Y2Se3 ⟶ 3 Na2Se + 2 YBr3   4.36 ± 0.5 eV
3 MgO + 2 GaF3 ⟶ 3 MgF2 + Ga2O3   -4.14 ± 0.2 eV